Crystal structures (computed, from a machine-learned potential, ±0.05 eV per atom)

### MnHfN2
Space group Pnma (No. 62), 16 atoms in the conventional cell
Cell: a = 6.415 Å, b = 4.433 Å, c = 7.427 Å
Hf ×4 at 0.5886 0.7500 0.1304; neighbours 5 N at 2.07–2.22 Å
Mn ×4 at 0.5780 0.7500 0.6184; neighbours 5 N at 2.15–2.23 Å
N ×4 at 0.5790 0.2500 0.1130; neighbours 3 Hf at 2.10–2.22 Å, 2 Mn at 2.20–2.23 Å
N ×4 at 0.5854 0.2500 0.6347; neighbours 2 Hf at 2.07–2.09 Å, 3 Mn at 2.15–2.22 Å
Volume 52.8 Å³ per formula unit, formation energy -4.81 eV per formula unit

---

### Hf2MnNi
Space group P4/mmm (No. 123), 4 atoms in the conventional cell
Cell: a = 4.439 Å, c = 3.198 Å
Hf ×2 at 0.5000 0.0000 0.5000; neighbours 4 Ni at 2.74 Å, 4 Mn at 2.74 Å, 6 Hf at 3.14–3.20 Å
Mn ×1 at 0.0000 0.0000 0.0000; neighbours 8 Hf at 2.74 Å, 4 Ni at 3.14 Å, 2 Mn at 3.20 Å
Ni ×1 at 0.5000 0.5000 0.0000; neighbours 8 Hf at 2.74 Å, 4 Mn at 3.14 Å
Volume 63.0 Å³ per formula unit, formation energy -1.12 eV per formula unit